Crystal structure (calculated, ±0.7 kcal/mol per atom)

### MgNiS2
Space group R3m (No. 160), 12 atoms in the conventional cell
Cell: a = 3.518 Å, c = 18.059 Å
Mg ×3 at 0.6667 0.3333 0.5013; neighbours 6 S at 2.61–2.63 Å
Ni ×3 at 0.3333 0.6667 0.6673; neighbours 6 S at 2.44 Å
S ×3 at 0.0000 0.0000 0.5917; neighbours 3 Ni at 2.45 Å, 3 Mg at 2.61 Å
S ×3 at 0.0000 0.0000 0.4091; neighbours 3 Ni at 2.44 Å, 3 Mg at 2.63 Å
Volume 64.5 Å³ per formula unit, formation energy -84 kcal/mol
Same arrangement of atoms: MgMnS2, MgCoO2, LiWN2, MgVO2